BiAsO4 polymorphs (calculated, ±0.9 kcal/mol)

1) I4_1/a, 74.4 Å³ per formula unit, energy above the lowest 0.0 kcal/mol; a = 5.063 Å, c = 11.610 Å; origin choice 2
   Bi (0.000, 0.250, 0.125): 8 O at 2.40–2.48 Å
   As (0.500, 0.750, 0.125): 4 O at 1.69 Å
   O (0.254, 0.891, 0.047): 1 As at 1.69 Å, 2 Bi at 2.40–2.48 Å

2) P2_1/c, 79.2 Å³ per formula unit, energy above the lowest 0.5 kcal/mol; a = 6.698 Å, b = 7.153 Å, c = 8.250 Å, β = 126.7 °
   Bi (0.803, 0.631, 0.219): 8 O at 2.29–2.68 Å
   As (0.315, 0.664, 0.202): 4 O at 1.67–1.71 Å
   O (0.615, 0.708, 0.392): 1 As at 1.68 Å, 2 Bi at 2.47 Å
   O (0.361, 0.602, 0.026): 1 As at 1.71 Å, 2 Bi at 2.33–2.39 Å
   O (0.163, 0.997, 0.737): 1 As at 1.67 Å, 2 Bi at 2.50–2.68 Å
   O (0.136, 0.642, 0.612): 1 As at 1.69 Å, 2 Bi at 2.29–2.62 Å

BiBr3 polymorphs (±3 kJ/mol)

1) C2/m, 136.7 Å³ per formula unit, relative energy 2.8 kJ/mol; a = 7.080 Å, b = 12.245 Å, c = 6.732 Å, β = 110.5 °
   Bi (0.000, 0.167, 0.500): 6 Br at 2.86 Å
   Br (0.745, 0.332, 0.241): 2 Bi at 2.86 Å
   Br (0.253, 0.500, 0.235): 2 Bi at 2.87 Å
2) P2_1/c, 136.8 Å³ per formula unit, relative energy 2.8 kJ/mol; a = 6.746 Å, b = 12.227 Å, c = 7.086 Å, β = 110.6 °
   Bi (0.500, 0.667, 0.999): 6 Br at 2.86 Å
   Br (0.241, 0.831, 0.743): 2 Bi at 2.86 Å
   Br (0.234, 0.500, 0.754): 2 Bi at 2.86 Å
   Br (0.757, 0.668, 0.753): 2 Bi at 2.86 Å
3) P2_1/c, 126.1 Å³ per formula unit, relative energy 0.0 kJ/mol; a = 6.693 Å, b = 9.621 Å, c = 8.314 Å, β = 109.5 °
   Bi (0.971, 0.808, 0.821): 6 Br at 2.65–3.28 Å
   Br (0.659, 0.753, 0.032): 2 Bi at 2.67–3.19 Å
   Br (0.224, 0.577, 0.172): 1 Bi at 2.65 Å
   Br (0.782, 0.059, 0.807): 3 Bi at 2.71–3.28 Å

BiF3 polymorphs (±0.6 kcal/mol)

a) Pnma, 54.6 Å³ per formula unit, relative energy 0.0 kcal/mol; a = 6.573 Å, b = 6.941 Å, c = 4.787 Å
   Bi (0.655, 0.250, 0.459): 8 F at 2.16–2.57 Å
   F (0.170, 0.942, 0.855): 3 Bi at 2.32–2.57 Å
   F (0.538, 0.750, 0.118): 2 Bi at 2.16–2.39 Å
b) P6_3/mmc, 50.2 Å³ per formula unit, relative energy 4.5 kcal/mol; a = 4.046 Å, c = 7.085 Å
   Bi (0.333, 0.667, 0.250): 11 F at 2.32–2.64 Å
   F (0.000, 0.000, 0.750): 3 Bi at 2.34 Å
   F (0.667, 0.333, 0.078): 4 Bi at 2.32–2.64 Å
c) Pc, 60.0 Å³ per formula unit, relative energy 2.8 kcal/mol; a = 6.911 Å, b = 5.786 Å, c = 6.270 Å, β = 106.7 °
   Bi (0.372, 0.766, 0.679): 8 F at 2.12–2.81 Å
   Bi (0.872, 0.734, 0.179): 7 F at 2.12–2.64 Å
   F (0.686, 0.342, 0.300): 2 Bi at 2.17–2.39 Å
   F (0.411, 0.514, 0.977): 2 Bi at 2.12–2.33 Å
   F (0.185, 0.844, 0.300): 3 Bi at 2.17–2.81 Å
   F (0.033, 0.527, 0.542): 3 Bi at 2.19–2.64 Å
   F (0.532, 0.971, 0.043): 3 Bi at 2.19–2.64 Å
   F (0.909, 0.983, 0.480): 2 Bi at 2.12–2.33 Å
d) Cm, 57.7 Å³ per formula unit, relative energy 3.4 kcal/mol; a = 6.205 Å, b = 6.098 Å, c = 3.903 Å, β = 128.6 °
   Bi (0.681, 0.500, 0.184): 8 F at 2.12–2.66 Å
   F (0.959, 0.768, 0.457): 3 Bi at 2.12–2.66 Å
   F (0.903, 0.500, 0.902): 2 Bi at 2.22–2.24 Å

BiI3 polymorphs (±3 kJ/mol)

a) Pnma, 169.7 Å³ per formula unit, energy above the lowest 14.7 kJ/mol; a = 7.559 Å, b = 12.464 Å, c = 7.204 Å
   Bi (0.469, 0.750, 0.747): 6 I at 3.02–3.16 Å
   I (0.708, 0.750, 0.411): 2 Bi at 3.02–3.16 Å
   I (0.218, 0.581, 0.582): 2 Bi at 3.08 Å
b) C2/m, 166.4 Å³ per formula unit, energy above the lowest 1.2 kJ/mol; a = 7.456 Å, b = 12.922 Å, c = 7.343 Å, β = 109.8 °
   Bi (0.000, 0.833, 0.000): 6 I at 3.07 Å
   I (0.753, 0.500, 0.265): 2 Bi at 3.08 Å
   I (0.248, 0.834, 0.740): 2 Bi at 3.07 Å
c) P2_1/c, 166.5 Å³ per formula unit, energy above the lowest 1.2 kJ/mol; a = 7.358 Å, b = 12.906 Å, c = 7.459 Å, β = 109.9 °
   Bi (0.500, 0.667, 0.501): 6 I at 3.07–3.08 Å
   I (0.765, 0.500, 0.754): 2 Bi at 3.08 Å
   I (0.241, 0.665, 0.749): 2 Bi at 3.07 Å
   I (0.760, 0.834, 0.754): 2 Bi at 3.07 Å
d) P-31m, 164.3 Å³ per formula unit, energy above the lowest 1.2 kJ/mol; a = 7.442 Å, c = 6.852 Å
   Bi (0.667, 0.333, 0.000): 6 I at 3.08 Å
   I (0.329, 0.000, 0.737): 2 Bi at 3.08 Å
e) P2_1/m, 156.4 Å³ per formula unit, energy above the lowest 15.5 kJ/mol; a = 4.356 Å, b = 10.502 Å, c = 7.138 Å, β = 106.7 °
   Bi (0.908, 0.250, 0.516): 8 I at 2.88–3.76 Å
   I (0.634, 0.564, 0.271): 3 Bi at 2.89–3.76 Å
   I (0.133, 0.250, 0.174): 2 Bi at 2.88–3.55 Å
f) Cm, 167.1 Å³ per formula unit, energy above the lowest 18.9 kJ/mol; a = 7.377 Å, b = 12.574 Å, c = 4.330 Å, β = 123.7 °
   Bi (0.520, 0.500, 0.066): 6 I at 2.89–3.32 Å
   I (0.488, 0.000, 0.432): 2 Bi at 2.89–3.32 Å
   I (0.496, 0.325, 0.501): 2 Bi at 2.97–3.22 Å
g) R-3, 164.5 Å³ per formula unit, energy above the lowest 0.0 kJ/mol; a = 7.454 Å, c = 20.517 Å
   Bi (0.667, 0.333, 0.001): 6 I at 3.06–3.10 Å
   I (0.669, 0.666, 0.245): 2 Bi at 3.06–3.10 Å